## Relaxed crystal structure (computed, ±0.03 eV/atom)

SmTaO4
Space group P2_1/c (No. 14), 24 atoms in the conventional cell
Cell: a = 7.523 Å, b = 5.388 Å, c = 7.619 Å, β = 99.10 °
Sm ×4 at 0.6485 0.2756 0.3950; neighbours 8 O at 2.28–2.77 Å
Ta ×4 at 0.8353 0.7700 0.1890; neighbours 6 O at 1.91–2.05 Å
O ×4 at 0.9372 0.0937 0.3056; neighbours 2 Ta at 1.95–2.05 Å, 1 Sm at 2.57 Å
O ×4 at 0.8334 0.6399 0.4399; neighbours 2 Ta at 1.96–2.04 Å, 1 Sm at 2.40 Å
O ×4 at 0.6681 0.5066 0.1266; neighbours 1 Ta at 1.91 Å, 3 Sm at 2.32–2.77 Å
O ×4 at 0.6147 0.9898 0.1677; neighbours 1 Ta at 2.02 Å, 3 Sm at 2.28–2.48 Å
Volume 76.2 Å³ per formula unit, formation energy -3.519 eV/atom